# Crystal structures (computed, from a machine-learned potential, ±0.03 eV per atom)

Li7Co3Mn2O12
Space group P1 (No. 1), 24 atoms in the conventional cell
Cell: a = 4.957 Å, b = 5.608 Å, c = 7.441 Å, α = 79.04 °, β = 71.33 °, γ = 89.98 °
Li ×1 at 0.4887 0.2545 0.0040; neighbours 6 O at 1.95–2.15 Å
Li ×1 at 0.5016 0.4275 0.3335; neighbours 6 O at 2.07–2.13 Å
Li ×1 at 0.5159 0.5768 0.6540; neighbours 6 O at 1.97–2.22 Å
Li ×1 at 0.4815 0.7395 0.0153; neighbours 6 O at 1.97–2.21 Å
Li ×1 at 0.4987 0.9053 0.3327; neighbours 6 O at 2.03–2.14 Å
Li ×1 at 0.5128 0.0914 0.6612; neighbours 6 O at 1.94–2.15 Å
Li ×1 at 0.9994 0.6583 0.3331; neighbours 6 O at 1.97–2.05 Å
Mn ×1 at 0.0000 0.9970 0.0072; neighbours 6 O at 1.84–1.96 Å
Mn ×1 at 0.9991 0.8315 0.6596; neighbours 6 O at 1.83–1.99 Å
Co ×1 at 0.0001 0.1686 0.3333; neighbours 6 O at 1.90–1.94 Å
Co ×1 at 0.0011 0.3357 0.6640; neighbours 6 O at 1.89–1.93 Å
Co ×1 at 0.9998 0.5016 0.0019; neighbours 6 O at 1.88–1.95 Å
O ×1 at 0.2173 0.2893 0.8416; neighbours 2 Co at 1.93 Å, 1 Mn at 1.94 Å, 3 Li at 2.06–2.14 Å
O ×1 at 0.2245 0.4463 0.1653; neighbours 2 Co at 1.88 Å, 4 Li at 1.95–2.12 Å
O ×1 at 0.2314 0.6265 0.5183; neighbours 1 Mn at 1.85 Å, 1 Co at 1.92 Å, 4 Li at 1.97–2.08 Å
O ×1 at 0.2194 0.7938 0.8430; neighbours 2 Mn at 1.91–1.99 Å, 1 Co at 1.93 Å, 3 Li at 2.08–2.22 Å
O ×1 at 0.2271 0.9694 0.1620; neighbours 1 Mn at 1.84 Å, 1 Co at 1.94 Å, 4 Li at 1.98–2.12 Å
O ×1 at 0.2208 0.1223 0.5064; neighbours 1 Mn at 1.91 Å, 2 Co at 1.92 Å, 3 Li at 2.11–2.13 Å
O ×1 at 0.7794 0.2104 0.1600; neighbours 1 Mn at 1.91 Å, 2 Co at 1.92 Å, 3 Li at 2.11–2.13 Å
O ×1 at 0.7753 0.3627 0.5004; neighbours 2 Co at 1.89 Å, 4 Li at 1.94–2.10 Å
O ×1 at 0.7817 0.5458 0.8223; neighbours 1 Mn at 1.90 Å, 2 Co at 1.91–1.95 Å, 3 Li at 2.08–2.16 Å
O ×1 at 0.7686 0.7180 0.1487; neighbours 1 Mn at 1.86 Å, 1 Co at 1.92 Å, 4 Li at 1.97–2.07 Å
O ×1 at 0.7731 0.8833 0.5057; neighbours 1 Mn at 1.83 Å, 1 Co at 1.94 Å, 4 Li at 1.98–2.14 Å
O ×1 at 0.7828 0.0444 0.8265; neighbours 1 Co at 1.93 Å, 2 Mn at 1.96 Å, 3 Li at 2.07–2.21 Å
Volume 192.0 Å³ per formula unit, formation energy −46.98 eV per formula unit

Li7Co3Mn2O12
Space group Cm (No. 8), 48 atoms in the conventional cell
Cell: a = 12.283 Å, b = 2.818 Å, c = 11.597 Å, β = 104.26 °
Li ×2 at 0.5037 0.5000 0.2642; neighbours 6 O at 2.00–2.21 Å
Li ×2 at 0.8247 0.5000 0.5755; neighbours 6 O at 2.00–2.22 Å
Li ×2 at 0.6668 0.0000 0.4268; neighbours 6 O at 1.93–2.23 Å
Li ×2 at 0.5077 0.5000 0.7306; neighbours 6 O at 1.98–2.35 Å
Li ×2 at 0.6665 0.0000 0.9087; neighbours 6 O at 1.93–2.21 Å
Li ×2 at 0.8314 0.5000 0.0924; neighbours 6 O at 2.03–2.18 Å
Li ×2 at 0.6629 0.0000 0.6576; neighbours 6 O at 1.97–2.14 Å
Mn ×2 at 0.5025 0.5000 0.0030; neighbours 6 O at 1.89–1.94 Å, 2 Mn at 2.82 Å
Mn ×2 at 0.8270 0.5000 0.8286; neighbours 6 O at 1.76–2.05 Å, 2 Mn at 2.82 Å
Co ×2 at 0.8324 0.5000 0.3337; neighbours 6 O at 1.90–1.94 Å
Co ×2 at 0.5020 0.5000 0.5005; neighbours 6 O at 1.84–1.96 Å
Co ×2 at 0.6667 0.0000 0.1693; neighbours 6 O at 1.89–1.95 Å
O ×2 at 0.5034 0.0000 0.1177; neighbours 2 Mn at 1.94 Å, 1 Co at 1.95 Å, 3 Li at 2.06–2.21 Å
O ×2 at 0.8375 0.0000 0.4447; neighbours 3 Co at 1.90–1.96 Å, 3 Li at 2.06–2.10 Å
O ×2 at 0.6714 0.5000 0.2792; neighbours 3 Co at 1.89–1.92 Å, 3 Li at 2.02–2.23 Å
O ×2 at 0.9955 0.5000 0.6085; neighbours 2 Co at 1.90 Å, 4 Li at 1.98–2.04 Å
O ×2 at 0.6796 0.5000 0.7992; neighbours 1 Mn at 1.76 Å, 5 Li at 1.93–2.14 Å
O ×2 at 0.8417 0.0000 0.9524; neighbours 3 Mn at 1.92–1.99 Å, 3 Li at 2.09–2.18 Å
O ×2 at 0.9915 0.5000 0.3827; neighbours 3 Co at 1.90–1.94 Å, 3 Li at 2.00–2.09 Å
O ×2 at 0.8379 0.0000 0.7261; neighbours 2 Mn at 1.87 Å, 4 Li at 2.07–2.22 Å
O ×2 at 0.6565 0.5000 0.5369; neighbours 1 Co at 1.84 Å, 5 Li at 1.93–2.00 Å
O ×2 at 0.9987 0.5000 0.8904; neighbours 3 Mn at 1.91–2.05 Å, 3 Li at 2.02–2.35 Å
O ×2 at 0.6608 0.5000 0.0536; neighbours 1 Mn at 1.89 Å, 2 Co at 1.93 Å, 3 Li at 2.03–2.21 Å
O ×2 at 0.8255 0.0000 0.2177; neighbours 3 Co at 1.89–1.94 Å, 3 Li at 2.04–2.12 Å
Volume 194.6 Å³ per formula unit, formation energy −45.88 eV per formula unit

Li4Co2MnO7
Space group Cm (No. 8), 56 atoms in the conventional cell
Cell: a = 28.674 Å, b = 2.802 Å, c = 5.691 Å, β = 96.25 °
Li ×2 at 0.5833 0.0000 0.7861; neighbours 5 O at 1.94–2.11 Å
Li ×2 at 0.7120 0.0000 0.3699; neighbours 6 O at 2.06–2.18 Å
Li ×2 at 0.8546 0.0000 0.9261; neighbours 6 O at 1.99–2.10 Å
Li ×2 at 0.6466 0.5000 0.0794; neighbours 6 O at 2.00–2.08 Å
Li ×2 at 0.7846 0.5000 0.6429; neighbours 6 O at 1.96–2.10 Å
Li ×2 at 0.9227 0.5000 0.2068; neighbours 6 O at 2.02–2.30 Å
Li ×2 at 0.9997 0.0000 0.4957; neighbours 6 O at 2.06–2.21 Å
Li ×2 at 0.6469 0.5000 0.5759; neighbours 6 O at 1.98–2.14 Å
Mn ×2 at 0.9983 0.0000 0.9928; neighbours 6 O at 1.93–2.15 Å, 2 Mn at 2.80 Å
Mn ×2 at 0.5775 0.0000 0.2908; neighbours 6 O at 1.76–2.12 Å, 2 Mn at 2.80 Å
Co ×2 at 0.7850 0.5000 0.1443; neighbours 6 O at 1.90 Å
Co ×2 at 0.9244 0.5000 0.7104; neighbours 6 O at 1.90–1.96 Å
Co ×2 at 0.7139 0.0000 0.8572; neighbours 6 O at 1.78–1.95 Å
Co ×2 at 0.8550 0.0000 0.4260; neighbours 6 O at 1.91–1.93 Å
O ×2 at 0.9932 0.5000 0.7582; neighbours 2 Mn at 1.93 Å, 1 Co at 1.96 Å, 2 Li at 2.07 Å
O ×2 at 0.6392 0.0000 0.3240; neighbours 1 Mn at 1.76 Å, 5 Li at 2.00–2.07 Å
O ×2 at 0.7823 0.0000 0.9153; neighbours 3 Co at 1.91–1.95 Å, 3 Li at 2.07–2.10 Å
O ×2 at 0.5736 0.5000 0.0548; neighbours 3 Mn at 1.94–2.15 Å, 3 Li at 2.08–2.11 Å
O ×2 at 0.7163 0.5000 0.6369; neighbours 2 Co at 1.89 Å, 4 Li at 1.96–2.06 Å
O ×2 at 0.8520 0.5000 0.1970; neighbours 3 Co at 1.91 Å, 3 Li at 2.02–2.09 Å
O ×2 at 0.9225 0.0000 0.4797; neighbours 3 Co at 1.92 Å, 3 Li at 2.09–2.21 Å
O ×2 at 0.6514 0.0000 0.8313; neighbours 1 Co at 1.78 Å, 5 Li at 1.94–2.01 Å
O ×2 at 0.7882 0.0000 0.3738; neighbours 3 Co at 1.91 Å, 3 Li at 2.09–2.18 Å
O ×2 at 0.9244 0.0000 0.9400; neighbours 2 Co at 1.92 Å, 3 Li at 1.99–2.07 Å, 1 Mn at 2.11 Å
O ×2 at 0.7185 0.5000 0.0909; neighbours 3 Co at 1.90–1.93 Å, 3 Li at 2.06–2.14 Å
O ×2 at 0.8580 0.5000 0.6547; neighbours 3 Co at 1.90 Å, 3 Li at 2.10 Å
O ×2 at 0.5033 0.0000 0.2272; neighbours 3 Mn at 1.93–2.12 Å, 3 Li at 2.08–2.30 Å
O ×2 at 0.5720 0.5000 0.5121; neighbours 2 Mn at 1.90 Å, 4 Li at 2.06–2.14 Å
Volume 113.7 Å³ per formula unit, formation energy −26.39 eV per formula unit

* * *

# Crystal structures (±0.7 kcal/mol per atom)

Li5CoMn2O8
Space group P2 (No. 3), 16 atoms in the conventional cell
Cell: a = 4.864 Å, b = 5.635 Å, c = 4.963 Å, β = 109.10 °
Li ×1 at 0.5000 0.7354 0.0000
Li ×1 at 0.0000 0.4939 0.0000
Li ×1 at 0.5000 0.2648 0.0000
Li ×1 at 0.0000 0.0043 0.0000
Li ×1 at 0.5000 0.4979 0.5000
Mn ×1 at 0.0000 0.7400 0.5000
Mn ×1 at 0.5000 0.0058 0.5000
Co ×1 at 0.0000 0.2518 0.5000
O ×2 at 0.2444 0.9989 0.7207
O ×2 at 0.7506 0.7645 0.7234
O ×2 at 0.2207 0.5029 0.7290
O ×2 at 0.7459 0.2370 0.7258
Volume 128.5 Å³ per formula unit, formation energy -765 kcal/mol

---

Li9Co5Mn2O16
Space group P1 (No. 1), 32 atoms in the conventional cell
Cell: a = 4.846 Å, b = 4.961 Å, c = 10.992 Å, α = 80.68 °, β = 85.55 °, γ = 80.23 °
Li ×1 at 0.7469 0.5669 0.9268
Li ×1 at 0.7607 0.8042 0.6727
Li ×1 at 0.2574 0.6886 0.7979
Li ×1 at 0.2413 0.9341 0.5627
Li ×1 at 0.7506 0.0582 0.4541
Li ×1 at 0.7432 0.3152 0.1939
Li ×1 at 0.2535 0.4346 0.0632
Li ×1 at 0.2513 0.1933 0.3310
Li ×1 at 0.0000 0.4921 0.5068
Mn ×1 at 0.9999 0.0015 0.9973
Mn ×1 at 0.9993 0.7482 0.2569
Co ×1 at 0.0003 0.2495 0.7472
Co ×1 at 0.4999 0.3748 0.6230
Co ×1 at 0.5000 0.6262 0.3774
Co ×1 at 0.4999 0.8764 0.1244
Co ×1 at 0.4995 0.1251 0.8732
O ×1 at 0.8717 0.6847 0.0950
O ×1 at 0.8701 0.9265 0.8514
O ×1 at 0.3676 0.8057 0.9734
O ×1 at 0.3707 0.0569 0.7258
O ×1 at 0.8676 0.1639 0.6050
O ×1 at 0.8699 0.4397 0.3364
O ×1 at 0.3678 0.5620 0.2195
O ×1 at 0.3952 0.3053 0.4700
O ×1 at 0.6286 0.4363 0.7790
O ×1 at 0.6043 0.6997 0.5272
O ×1 at 0.1324 0.5631 0.6609
O ×1 at 0.1298 0.8379 0.3932
O ×1 at 0.6315 0.9483 0.2730
O ×1 at 0.6323 0.1931 0.0274
O ×1 at 0.1283 0.3156 0.9057
O ×1 at 0.1285 0.0724 0.1483
Volume 256.7 Å³ per formula unit, formation energy -1394 kcal/mol

---

Li4CoMn3O8
Space group C2/m (No. 12), 32 atoms in the conventional cell
Cell: a = 9.960 Å, b = 5.921 Å, c = 5.902 Å, β = 125.93 °
Li ×2 at 0.5000 0.0000 0.5000
Li ×2 at 0.0000 0.0000 0.5000
Li ×4 at 0.7500 0.2500 0.0000
Mn ×2 at 0.0000 0.5000 0.0000
Mn ×4 at 0.7500 0.7500 0.5000
Co ×2 at 0.0000 0.0000 0.0000
O ×4 at 0.7634 0.5000 0.7813
O ×4 at 0.7499 0.0000 0.7122
O ×8 at 0.5107 0.2317 0.2423
Volume 140.9 Å³ per formula unit, formation energy -758 kcal/mol

---

Li4Co2MnO7
Space group C2/m (No. 12), 56 atoms in the conventional cell
Cell: a = 14.907 Å, b = 2.834 Å, c = 12.683 Å, β = 117.96 °
Li ×2 at 0.0000 0.0000 0.5000
Li ×4 at 0.2838 0.0000 0.9186
Li ×4 at 0.0729 0.5000 0.3512
Li ×4 at 0.3711 0.5000 0.8004
Li ×2 at 0.0000 0.5000 0.0000
Mn ×4 at 0.8590 0.5000 0.2920
Co ×4 at 0.9284 0.0000 0.1231
Co ×4 at 0.2151 0.0000 0.5690
O ×4 at 0.9534 0.0000 0.3283
O ×4 at 0.2371 0.0000 0.7324
O ×4 at 0.0319 0.5000 0.1829
O ×4 at 0.8803 0.5000 0.4558
O ×4 at 0.1696 0.5000 0.8656
O ×4 at 0.8084 0.0000 0.5912
O ×4 at 0.6121 0.5000 0.0318
Volume 118.3 Å³ per formula unit, formation energy -601 kcal/mol